Relaxed crystal structures (computed, ±0.05 eV/atom)

### Zr5CoSb3
Space group P6_3/mcm (No. 193), 18 atoms in the conventional cell
Cell: a = 8.542 Å, c = 5.742 Å
Zr ×6 at 0.2543 0.0000 0.7500; neighbours 2 Co at 2.60 Å, 5 Sb at 2.93–3.10 Å, 10 Zr at 3.54–3.76 Å
Zr ×4 at 0.3333 0.6667 0.5000; neighbours 8 Zr at 2.87–3.54 Å, 6 Sb at 3.00 Å
Co ×2 at 0.0000 0.0000 0.5000; neighbours 6 Zr at 2.60 Å, 2 Co at 2.87 Å
Sb ×6 at 0.6097 0.0000 0.7500; neighbours 9 Zr at 2.93–3.10 Å
Volume 181.4 Å³ per formula unit, formation energy -0.805 eV/atom
Same arrangement of atoms: Ce5AgSn3, Lu5CuPb3, Zr5CuSn3, Zr5GaSn3

### Ba2CeNbO6
Space group Pn-3 (No. 201), 40 atoms in the conventional cell, origin choice 2
Cell: a = 8.582 Å
Ba ×2 at 0.2500 0.2500 0.2500; neighbours 12 O at 3.04 Å
Ba ×6 at 0.7500 0.7500 0.2500; neighbours 12 O at 2.76–3.31 Å
Ce ×4 at 0.5000 0.5000 0.5000; neighbours 6 O at 2.33 Å
Nb ×4 at 0.0000 0.0000 0.0000; neighbours 6 O at 1.99 Å
O ×24 at 0.9785 0.0241 0.2300; neighbours 1 Nb at 1.99 Å, 1 Ce at 2.33 Å, 4 Ba at 2.76–3.31 Å
Volume 158.0 Å³ per formula unit, formation energy -3.343 eV/atom
Same arrangement of atoms: Ba2CeSnO6, Sr2EuSbO6, Sr2CeSnO6, Ba2YBiO6

### Cu3Cr4O12
Space group Im-3 (No. 204), 38 atoms in the conventional cell
Cell: a = 7.120 Å
Cr ×8 at 0.2500 0.7500 0.2500; neighbours 6 O at 1.90 Å
Cu ×6 at 0.0000 0.5000 0.0000; neighbours 4 O at 1.86 Å
O ×24 at 0.3191 0.5000 0.8122; neighbours 1 Cu at 1.86 Å, 2 Cr at 1.90 Å
Volume 180.5 Å³ per formula unit, formation energy -1.489 eV/atom
Same arrangement of atoms: Cu3Ni4O12, Fe3Ti4O12, Cu3Mo4O12, Cu3W4O12

### Sc2CuAu
Space group Fm-3m (No. 225), 16 atoms in the conventional cell
Cell: a = 6.610 Å
Sc ×8 at 0.7500 0.7500 0.7500; neighbours 4 Au at 2.86 Å, 4 Cu at 2.86 Å, 6 Sc at 3.31 Å
Cu ×4 at 0.5000 0.5000 0.5000; neighbours 8 Sc at 2.86 Å, 6 Au at 3.31 Å
Au ×4 at 0.0000 0.0000 0.0000; neighbours 8 Sc at 2.86 Å, 6 Cu at 3.31 Å
Volume 72.2 Å³ per formula unit, formation energy -0.539 eV/atom
Same arrangement of atoms: Hf2NbIr, Ti2OsCu, LiVRh2, MnFe2Ga

### MgFe6O10F2
Space group P1 (No. 1), 19 atoms in the conventional cell
Cell: a = 4.917 Å, b = 4.955 Å, c = 8.578 Å, α = 88.94 °, β = 87.66 °, γ = 78.80 °
Mg ×1 at 0.9481 0.5199 0.5078; neighbours 1 F at 1.86 Å, 5 O at 2.01–2.32 Å
Fe ×1 at 0.9897 0.9985 0.9904; neighbours 5 O at 1.68–1.92 Å, 1 F at 1.97 Å
Fe ×1 at 0.0393 0.0077 0.6759; neighbours 5 O at 1.88–2.04 Å, 1 F at 2.24 Å
Fe ×1 at 0.0230 0.0034 0.3165; neighbours 2 F at 1.90–2.05 Å, 4 O at 1.92–2.00 Å
Fe ×1 at 0.4346 0.4295 0.8362; neighbours 5 O at 1.91–2.05 Å
Fe ×1 at 0.5709 0.5889 0.1575; neighbours 5 O at 1.94–2.05 Å
Fe ×1 at 0.4631 0.3897 0.4877; neighbours 5 O at 1.88–2.02 Å
O ×1 at 0.8254 0.8668 0.8508; neighbours 2 Fe at 1.68–1.99 Å
O ×1 at 0.8089 0.8590 0.1577; neighbours 3 Fe at 1.85–1.98 Å
O ×1 at 0.7180 0.3265 0.9963; neighbours 3 Fe at 1.89–1.99 Å
O ×1 at 0.7163 0.3342 0.6588; neighbours 3 Fe at 1.94–2.04 Å, 1 Mg at 2.02 Å
O ×1 at 0.7564 0.3634 0.3334; neighbours 3 Fe at 1.90–2.00 Å, 1 Mg at 2.04 Å
O ×1 at 0.2952 0.6930 0.9956; neighbours 3 Fe at 1.92–1.97 Å
O ×1 at 0.2316 0.6295 0.6508; neighbours 3 Fe at 1.94–2.05 Å, 1 Mg at 2.05 Å
O ×1 at 0.2713 0.6542 0.3335; neighbours 3 Fe at 1.92–2.05 Å, 1 Mg at 2.32 Å
O ×1 at 0.2100 0.1558 0.8377; neighbours 3 Fe at 1.88–1.92 Å
O ×1 at 0.2064 0.1539 0.4904; neighbours 3 Fe at 1.88–2.00 Å, 1 Mg at 2.01 Å
F ×1 at 0.7748 0.8879 0.4933; neighbours 1 Mg at 1.86 Å, 2 Fe at 2.05–2.24 Å
F ×1 at 0.2030 0.1521 0.1441; neighbours 2 Fe at 1.90–1.97 Å
Volume 204.8 Å³ per formula unit, formation energy -1.719 eV/atom

### CuCrTiS4
Space group P2 (No. 3), 14 atoms in the conventional cell
Cell: a = 5.818 Å, b = 6.848 Å, c = 5.886 Å, β = 91.51 °
Ti ×1 at 0.5000 0.7642 0.0000; neighbours 6 S at 2.37–2.46 Å
Ti ×1 at 0.5000 0.4943 0.5000; neighbours 6 S at 2.41–2.47 Å
Cr ×1 at 0.5000 0.2542 0.0000; neighbours 6 S at 2.39 Å
Cr ×1 at 0.5000 0.9979 0.5000; neighbours 6 S at 2.40 Å
Cu ×1 at 0.0000 0.9957 0.5000; neighbours 6 S at 2.43–2.53 Å
Cu ×1 at 0.0000 0.4779 0.5000; neighbours 6 S at 2.44–2.61 Å
S ×2 at 0.7377 0.0060 0.1720; neighbours 1 Ti at 2.37 Å, 2 Cr at 2.40 Å, 1 Cu at 2.43 Å
S ×2 at 0.7382 0.5031 0.1699; neighbours 1 Cr at 2.40 Å, 2 Ti at 2.42–2.46 Å, 1 Cu at 2.44 Å
S ×2 at 0.7397 0.2472 0.6756; neighbours 2 Cr at 2.39–2.42 Å, 1 Ti at 2.41 Å, 2 Cu at 2.44–2.53 Å
S ×2 at 0.7450 0.7516 0.6724; neighbours 1 Cr at 2.41 Å, 2 Ti at 2.43–2.47 Å, 2 Cu at 2.47–2.61 Å
Volume 117.2 Å³ per formula unit, formation energy -1.011 eV/atom

* * *

Relaxed crystal structures (±0.05 eV per atom)

CrTi3Sn2P6O24
Space group P1 (No. 1), 36 atoms in the conventional cell
Cell: a = 8.345 Å, b = 8.349 Å, c = 9.004 Å, α = 62.39 °, β = 89.83 °, γ = 60.03 °
Ti ×1 at 0.8510 0.2959 0.5593; neighbours 6 O at 1.97–2.06 Å
Ti ×1 at 0.6527 0.6944 0.9569; neighbours 6 O at 1.84–2.06 Å
Ti ×1 at 0.3516 0.2982 0.0541; neighbours 6 O at 1.89–1.96 Å
Cr ×1 at 0.1520 0.6956 0.4568; neighbours 6 O at 1.92–2.04 Å
Sn ×1 at 0.0192 0.9633 0.0547; neighbours 3 O at 2.24 Å
Sn ×1 at 0.5195 0.9657 0.5436; neighbours 3 O at 2.24–2.26 Å
P ×1 at 0.5253 0.2187 0.7420; neighbours 4 O at 1.51–1.56 Å
P ×1 at 0.2554 0.7827 0.7452; neighbours 4 O at 1.50–1.57 Å
P ×1 at 0.0388 0.5012 0.2495; neighbours 4 O at 1.50–1.55 Å
P ×1 at 0.7503 0.2085 0.2507; neighbours 4 O at 1.49–1.56 Å
P ×1 at 0.4592 0.7911 0.2508; neighbours 4 O at 1.50–1.56 Å
P ×1 at 0.9633 0.5100 0.7441; neighbours 4 O at 1.51–1.56 Å
O ×1 at 0.4968 0.7870 0.0833; neighbours 1 P at 1.55 Å, 1 Ti at 1.84 Å
O ×1 at 0.8720 0.6362 0.0795; neighbours 1 P at 1.55 Å, 1 Ti at 1.85 Å
O ×1 at 0.6840 0.2578 0.7088; neighbours 1 P at 1.51 Å, 1 Ti at 1.97 Å
O ×1 at 0.7179 0.4115 0.0820; neighbours 1 P at 1.55 Å, 1 Ti at 1.84 Å
O ×1 at 0.3400 0.3846 0.5893; neighbours 1 P at 1.52 Å, 1 Cr at 1.92 Å
O ×1 at 0.5956 0.9933 0.7676; neighbours 1 P at 1.56 Å, 1 Ti at 2.06 Å, 1 Sn at 2.26 Å
O ×1 at 0.0609 0.9710 0.7171; neighbours 1 P at 1.50 Å, 1 Ti at 2.03 Å
O ×1 at 0.4136 0.8251 0.7687; neighbours 1 P at 1.57 Å, 1 Ti at 2.04 Å, 1 Sn at 2.26 Å
O ×1 at 0.0171 0.3431 0.4050; neighbours 1 P at 1.50 Å, 1 Ti at 2.01 Å
O ×1 at 0.7629 0.6409 0.7696; neighbours 1 P at 1.56 Å, 1 Ti at 2.04 Å, 1 Sn at 2.24 Å
O ×1 at 0.0292 0.6776 0.2742; neighbours 1 P at 1.55 Å, 1 Cr at 2.04 Å, 1 Sn at 2.24 Å
O ×1 at 0.7419 0.2306 0.4065; neighbours 1 P at 1.49 Å, 1 Ti at 2.05 Å
O ×1 at 0.2739 0.7493 0.5920; neighbours 1 P at 1.52 Å, 1 Cr at 1.92 Å
O ×1 at 0.9741 0.3389 0.7193; neighbours 1 P at 1.51 Å, 1 Ti at 2.03 Å
O ×1 at 0.2290 0.3819 0.2153; neighbours 1 P at 1.52 Å, 1 Ti at 1.96 Å
O ×1 at 0.9726 0.6840 0.5878; neighbours 1 P at 1.52 Å, 1 Cr at 1.92 Å
O ×1 at 0.5985 0.1720 0.2111; neighbours 1 P at 1.52 Å, 1 Ti at 1.95 Å
O ×1 at 0.9526 0.0186 0.2747; neighbours 1 P at 1.56 Å, 1 Cr at 2.04 Å, 1 Sn at 2.24 Å
O ×1 at 0.3819 0.0198 0.2091; neighbours 1 P at 1.52 Å, 1 Ti at 1.95 Å
O ×1 at 0.6348 0.6237 0.4084; neighbours 1 P at 1.50 Å, 1 Ti at 2.06 Å
O ×1 at 0.3100 0.5763 0.9192; neighbours 1 P at 1.53 Å, 1 Ti at 1.89 Å
O ×1 at 0.2932 0.7545 0.2742; neighbours 1 P at 1.56 Å, 1 Cr at 2.04 Å, 1 Sn at 2.24 Å
O ×1 at 0.1159 0.3964 0.9149; neighbours 1 P at 1.53 Å, 1 Ti at 1.89 Å
O ×1 at 0.4938 0.2004 0.9149; neighbours 1 P at 1.53 Å, 1 Ti at 1.90 Å
Volume 459.8 Å³ per formula unit, formation energy −93.69 eV per formula unit

---

K2MoO4F4
Space group P2_1/c (No. 14), 44 atoms in the conventional cell
Cell: a = 6.221 Å, b = 6.229 Å, c = 17.730 Å, β = 91.57 °
K ×4 at 0.7756 0.6606 0.8891; neighbours 4 F at 2.62–2.67 Å, 5 O at 2.73–3.06 Å
K ×4 at 0.2522 0.6668 0.7523; neighbours 9 F at 2.65–3.42 Å, 2 O at 2.82–2.87 Å
Mo ×4 at 0.7393 0.6687 0.6281; neighbours 3 O at 1.68–1.93 Å, 4 F at 1.95–2.05 Å
O ×4 at 0.5953 0.3954 0.6197; neighbours 1 O at 1.44 Å, 1 Mo at 1.93 Å, 2 K at 2.73–2.82 Å
O ×4 at 0.4474 0.5723 0.6116; neighbours 1 O at 1.44 Å, 1 Mo at 1.93 Å, 2 K at 2.87–2.92 Å
O ×4 at 0.8152 0.7003 0.5385; neighbours 1 Mo at 1.68 Å, 1 K at 2.79 Å
O ×4 at 0.1973 0.6528 0.9778; neighbours 2 K at 3.02–3.06 Å
F ×4 at 0.6834 0.6630 0.7413; neighbours 1 Mo at 2.05 Å, 4 K at 2.67–3.17 Å
F ×4 at 0.9651 0.8709 0.6651; neighbours 1 Mo at 1.98 Å, 3 K at 2.62–2.73 Å
F ×4 at 0.9690 0.4662 0.6577; neighbours 1 Mo at 1.97 Å, 3 K at 2.63–2.84 Å
F ×4 at 0.5770 0.9363 0.6323; neighbours 1 Mo at 1.95 Å, 3 K at 2.62–3.42 Å
Volume 171.7 Å³ per formula unit, formation energy −21.34 eV per formula unit

---

Hg3UTe2Cl6
Space group P2_1/c (No. 14), 24 atoms in the conventional cell
Cell: a = 6.789 Å, b = 7.828 Å, c = 13.543 Å, β = 91.53 °
U ×2 at 0.0000 0.0000 0.0000; neighbours 6 Cl at 2.62 Å
Hg ×4 at 0.5045 0.7909 0.7613; neighbours 2 Te at 2.66 Å, 3 Cl at 3.14–3.23 Å
Hg ×2 at 0.5000 0.0000 0.5000; neighbours 2 Te at 2.67 Å, 4 Cl at 3.06–3.08 Å
Te ×4 at 0.7068 0.4676 0.1696; neighbours 3 Hg at 2.66 Å
Cl ×4 at 0.6791 0.3417 0.4396; neighbours 1 U at 2.62 Å, 2 Hg at 3.06–3.14 Å
Cl ×4 at 0.8368 0.5493 0.6706; neighbours 1 U at 2.62 Å, 2 Hg at 3.21–3.23 Å
Cl ×4 at 0.1528 0.2173 0.5716; neighbours 1 U at 2.62 Å, 1 Hg at 3.08 Å
Volume 359.7 Å³ per formula unit, formation energy −14.69 eV per formula unit

---

Zn2SbN3
Space group Cmc2_1 (No. 36), 24 atoms in the conventional cell
Cell: a = 9.989 Å, b = 5.759 Å, c = 5.374 Å
Zn ×8 at 0.3282 0.6625 0.2046; neighbours 4 N at 2.02–2.14 Å
Sb ×4 at 0.5000 0.8224 0.6944; neighbours 4 N at 1.95–2.03 Å
N ×8 at 0.3365 0.6693 0.5826; neighbours 1 Sb at 1.95 Å, 3 Zn at 2.02 Å
N ×4 at 0.0000 0.3451 0.0711; neighbours 2 Sb at 2.03 Å, 2 Zn at 2.14 Å
Volume 77.3 Å³ per formula unit, formation energy 0.17 eV per formula unit

---

MgMn6O8F4
Space group P1 (No. 1), 19 atoms in the conventional cell
Cell: a = 5.056 Å, b = 5.623 Å, c = 7.503 Å, α = 81.53 °, β = 83.11 °, γ = 80.74 °
Mg ×1 at 0.5098 0.5023 0.4947; neighbours 1 F at 1.90 Å, 5 O at 1.93–2.16 Å
Mn ×1 at 0.4628 0.4909 0.9857; neighbours 5 O at 1.91–2.32 Å
Mn ×1 at 0.5268 0.8749 0.6816; neighbours 4 O at 1.88–1.99 Å, 2 F at 2.03–2.54 Å
Mn ×1 at 0.4637 0.1336 0.3104; neighbours 4 O at 1.89–1.96 Å, 1 F at 2.12 Å
Mn ×1 at 0.0048 0.3437 0.6703; neighbours 4 O at 1.86–2.00 Å, 2 F at 2.08–2.15 Å, 1 Mn at 2.79 Å
Mn ×1 at 0.9956 0.6602 0.3266; neighbours 3 O at 1.82–1.97 Å, 3 F at 1.96–2.17 Å
Mn ×1 at 0.9989 0.0193 0.9897; neighbours 3 O at 1.84–1.94 Å, 3 F at 1.93–2.14 Å, 1 Mn at 2.79 Å
O ×1 at 0.8838 0.3776 0.4352; neighbours 2 Mn at 1.82–1.91 Å, 1 Mg at 1.93 Å
O ×1 at 0.6520 0.1843 0.0785; neighbours 3 Mn at 1.89–1.94 Å
O ×1 at 0.6486 0.5312 0.7440; neighbours 3 Mn at 1.94–2.00 Å, 1 Mg at 2.11 Å
O ×1 at 0.6515 0.8338 0.4241; neighbours 3 Mn at 1.93–1.99 Å, 1 Mg at 2.08 Å
O ×1 at 0.3574 0.1816 0.5640; neighbours 3 Mn at 1.93–2.00 Å, 1 Mg at 2.05 Å
O ×1 at 0.3425 0.4789 0.2472; neighbours 3 Mn at 1.95–1.98 Å, 1 Mg at 2.16 Å
O ×1 at 0.3268 0.8232 0.9086; neighbours 3 Mn at 1.88–1.92 Å
O ×1 at 0.1335 0.3028 0.8960; neighbours 3 Mn at 1.84–2.32 Å
F ×1 at 0.8400 0.0233 0.7413; neighbours 3 Mn at 2.03–2.11 Å
F ×1 at 0.8573 0.7205 0.0771; neighbours 2 Mn at 1.93–2.04 Å
F ×1 at 0.1706 0.6730 0.5743; neighbours 1 Mg at 1.90 Å, 3 Mn at 2.15–2.54 Å
F ×1 at 0.1458 0.9639 0.2508; neighbours 3 Mn at 1.96–2.14 Å
Volume 207.2 Å³ per formula unit, formation energy −44.01 eV per formula unit

---

Na4Ca2SiAs4
Space group Cc (No. 9), 44 atoms in the conventional cell
Cell: a = 9.358 Å, b = 16.125 Å, c = 7.103 Å, β = 92.04 °
Na ×4 at 0.7893 0.2652 0.3846; neighbours 6 As at 2.98–3.49 Å, 1 Si at 3.24 Å, 4 Na at 3.26–3.52 Å, 4 Ca at 3.61–3.96 Å
Na ×4 at 0.7110 0.5729 0.1728; neighbours 4 As at 2.85–3.08 Å, 3 Ca at 3.38–3.52 Å, 4 Na at 3.41–4.04 Å
Na ×4 at 0.2883 0.5762 0.2217; neighbours 4 As at 2.88–3.04 Å, 4 Na at 3.26–4.12 Å, 3 Ca at 3.40–3.68 Å
Na ×4 at 0.0042 0.8536 0.1982; neighbours 4 As at 2.94–3.09 Å, 6 Na at 3.26–4.12 Å, 2 Ca at 3.42–3.53 Å
Ca ×4 at 0.2126 0.2617 0.3862; neighbours 6 As at 2.99–3.56 Å, 2 Si at 3.20–3.52 Å, 7 Na at 3.40–3.96 Å, 1 Ca at 4.02 Å
Ca ×4 at 0.9960 0.4770 0.3819; neighbours 6 As at 2.97–3.38 Å, 2 Si at 3.16–3.58 Å, 5 Na at 3.38–3.92 Å, 3 Ca at 3.63–4.02 Å
Si ×4 at 0.0035 0.6663 0.4981; neighbours 4 As at 2.35–2.40 Å, 4 Ca at 3.16–3.58 Å, 1 Na at 3.24 Å
As ×4 at 0.2065 0.4066 0.1221; neighbours 1 Si at 2.38 Å, 4 Na at 2.92–3.35 Å, 3 Ca at 2.97–3.17 Å
As ×4 at 0.7914 0.4044 0.0879; neighbours 1 Si at 2.40 Å, 4 Na at 2.89–3.08 Å, 3 Ca at 3.02–3.11 Å
As ×4 at 0.9957 0.1957 0.1037; neighbours 1 Si at 2.35 Å, 5 Na at 2.85–3.27 Å, 2 Ca at 3.00–3.10 Å
As ×4 at 0.0011 0.6629 0.1627; neighbours 1 Si at 2.38 Å, 5 Na at 2.98–3.49 Å, 4 Ca at 3.01–3.56 Å
Volume 267.8 Å³ per formula unit, formation energy −8.79 eV per formula unit

---

Sb4Se3SI4
Space group Pm (No. 6), 12 atoms in the conventional cell
Cell: a = 8.631 Å, b = 4.081 Å, c = 10.250 Å, β = 90.29 °
Sb ×1 at 0.3817 0.5000 0.6281; neighbours 1 S at 2.49 Å, 2 Se at 2.77 Å, 2 I at 3.12 Å
Sb ×1 at 0.8788 0.5000 0.8685; neighbours 3 Se at 2.62–2.78 Å, 2 I at 3.11 Å
Sb ×1 at 0.6229 0.0000 0.3781; neighbours 1 Se at 2.61 Å, 2 S at 2.68 Å, 2 I at 3.12 Å
Sb ×1 at 0.1221 0.0000 0.1299; neighbours 3 Se at 2.60–2.78 Å, 2 I at 3.13 Å
Se ×1 at 0.1672 0.5000 0.9497; neighbours 3 Sb at 2.62–2.78 Å
Se ×1 at 0.3334 0.0000 0.4493; neighbours 3 Sb at 2.61–2.77 Å
Se ×1 at 0.8354 0.0000 0.0493; neighbours 3 Sb at 2.60–2.78 Å
S ×1 at 0.6525 0.5000 0.5465; neighbours 3 Sb at 2.49–2.68 Å
I ×1 at 0.9825 0.5000 0.3292; neighbours 2 Sb at 3.13 Å
I ×1 at 0.4925 0.5000 0.1758; neighbours 2 Sb at 3.12 Å
I ×1 at 0.0114 0.0000 0.6685; neighbours 2 Sb at 3.11 Å
I ×1 at 0.5196 0.0000 0.8269; neighbours 2 Sb at 3.12 Å
Volume 361.0 Å³ per formula unit, formation energy −4.15 eV per formula unit

---

Tb2RhPd
Space group Fm-3m (No. 225), 16 atoms in the conventional cell
Cell: a = 6.883 Å
Tb ×8 at 0.2500 0.7500 0.7500; neighbours 4 Pd at 2.98 Å, 4 Rh at 2.98 Å, 6 Tb at 3.44 Å
Pd ×4 at 0.0000 0.5000 0.0000; neighbours 8 Tb at 2.98 Å, 6 Rh at 3.44 Å
Rh ×4 at 0.0000 0.5000 0.5000; neighbours 8 Tb at 2.98 Å, 6 Pd at 3.44 Å
Volume 81.5 Å³ per formula unit, formation energy −3.42 eV per formula unit